Crystal structures (calculated, ±0.05 eV per atom)

### CoPS3
Space group C2/m (No. 12), 20 atoms in the conventional cell
Cell: a = 5.895 Å, b = 10.217 Å, c = 6.649 Å, β = 107.27 °
Co ×4 at 0.0000 0.6673 0.0000; neighbours 6 S at 2.50 Å
P ×4 at 0.5577 0.5000 0.1703; neighbours 3 S at 2.03 Å, 1 P at 2.16 Å
S ×8 at 0.7497 0.6674 0.2451; neighbours 1 P at 2.03 Å, 2 Co at 2.50 Å
S ×4 at 0.2528 0.0000 0.7555; neighbours 1 P at 2.03 Å, 2 Co at 2.51 Å
Volume 95.6 Å³ per formula unit, formation energy -1.98 eV per formula unit

### ScCo5P3
Space group Pnma (No. 62), 36 atoms in the conventional cell
Cell: a = 11.604 Å, b = 3.560 Å, c = 10.140 Å
Sc ×4 at 0.2044 0.7500 0.0822; neighbours 6 P at 2.71–2.76 Å, 12 Co at 2.83–3.60 Å, 2 Sc at 3.56 Å
Co ×4 at 0.4909 0.7500 0.2174; neighbours 5 P at 2.22–2.56 Å, 8 Co at 2.62–2.73 Å, 2 Sc at 3.20–3.60 Å
Co ×4 at 0.9852 0.7500 0.9083; neighbours 4 P at 2.21–2.31 Å, 5 Co at 2.59–2.64 Å, 3 Sc at 2.83–3.09 Å
Co ×4 at 0.6772 0.7500 0.7211; neighbours 4 P at 2.13–2.31 Å, 5 Co at 2.52–2.71 Å, 3 Sc at 3.01–3.09 Å
Co ×4 at 0.1992 0.7500 0.3833; neighbours 4 P at 2.21–2.29 Å, 5 Co at 2.48–2.62 Å, 3 Sc at 2.91–3.05 Å
Co ×4 at 0.4312 0.7500 0.9658; neighbours 4 P at 2.16–2.20 Å, 7 Co at 2.48–2.73 Å, 1 Sc at 2.88 Å
P ×4 at 0.6150 0.7500 0.9184; neighbours 7 Co at 2.13–2.56 Å, 2 Sc at 2.75 Å
P ×4 at 0.3690 0.7500 0.7649; neighbours 7 Co at 2.16–2.42 Å, 2 Sc at 2.71 Å
P ×4 at 0.8885 0.7500 0.0974; neighbours 7 Co at 2.21–2.31 Å, 2 Sc at 2.76 Å
Volume 104.7 Å³ per formula unit, formation energy -7.76 eV per formula unit

### Sc2Co12P7
Space group P-6 (No. 174), 21 atoms in the conventional cell
Cell: a = 8.917 Å, c = 3.505 Å
Sc ×1 at 0.0000 0.0000 0.0000; neighbours 6 P at 2.76 Å, 12 Co at 2.88–3.17 Å, 2 Sc at 3.50 Å
Sc ×1 at 0.3333 0.6667 0.5000; neighbours 6 P at 2.75 Å, 12 Co at 2.85–3.33 Å, 2 Sc at 3.50 Å
Co ×3 at 0.1042 0.7086 0.0000; neighbours 4 P at 2.18–2.30 Å, 5 Co at 2.52–2.66 Å, 3 Sc at 2.85–3.17 Å
Co ×3 at 0.8241 0.2148 0.0000; neighbours 4 P at 2.14–2.24 Å, 7 Co at 2.52–2.66 Å, 1 Sc at 3.02 Å
Co ×3 at 0.0505 0.2781 0.5000; neighbours 4 P at 2.19–2.27 Å, 5 Co at 2.52–2.61 Å, 3 Sc at 2.88–3.10 Å
Co ×3 at 0.9023 0.4667 0.5000; neighbours 5 P at 2.25–2.53 Å, 9 Co at 2.61–3.16 Å, 1 Sc at 3.33 Å
P ×3 at 0.0783 0.4525 0.0000; neighbours 7 Co at 2.18–2.40 Å, 2 Sc at 2.75 Å
P ×3 at 0.7849 0.0431 0.5000; neighbours 7 Co at 2.19–2.30 Å, 2 Sc at 2.76 Å
P ×1 at 0.6667 0.3333 0.0000; neighbours 9 Co at 2.14–2.53 Å
Volume 241.3 Å³ per formula unit, formation energy -17.08 eV per formula unit

### CoSi3P3
Space group P2_1 (No. 4), 28 atoms in the conventional cell
Cell: a = 5.891 Å, b = 5.693 Å, c = 12.732 Å, β = 90.11 °
Co ×2 at 0.5065 0.4666 0.3791; neighbours 3 Si at 2.20–2.34 Å, 3 P at 2.25 Å
Co ×2 at 0.0175 0.0321 0.1150; neighbours 3 P at 2.22–2.31 Å, 3 Si at 2.23 Å
Si ×2 at 0.3283 0.4691 0.8191; neighbours 1 Co at 2.23 Å, 3 P at 2.29–2.34 Å
Si ×2 at 0.8730 0.4345 0.7224; neighbours 1 Co at 2.24 Å, 3 P at 2.27–2.31 Å
Si ×2 at 0.5785 0.8349 0.4541; neighbours 2 P at 2.27–2.39 Å, 2 Co at 2.31–2.34 Å
Si ×2 at 0.9715 0.4016 0.1718; neighbours 1 Co at 2.24 Å, 3 P at 2.25–2.32 Å
Si ×2 at 0.4360 0.5001 0.0725; neighbours 4 P at 2.23–2.27 Å
Si ×2 at 0.8612 0.4156 0.4277; neighbours 1 Co at 2.20 Å, 3 P at 2.26–2.31 Å
P ×2 at 0.4734 0.0910 0.3259; neighbours 1 Co at 2.25 Å, 3 Si at 2.27–2.31 Å
P ×2 at 0.9381 0.0179 0.4278; neighbours 4 Si at 2.26–2.39 Å
P ×2 at 0.3767 0.1055 0.0735; neighbours 1 Co at 2.22 Å, 3 Si at 2.25–2.34 Å
P ×2 at 0.8489 0.0418 0.6800; neighbours 1 Co at 2.26 Å, 3 Si at 2.30 Å
P ×2 at 0.3690 0.0754 0.7807; neighbours 3 Si at 2.23–2.32 Å, 1 Co at 2.25 Å
P ×2 at 0.0864 0.6606 0.0495; neighbours 2 Si at 2.25–2.27 Å, 2 Co at 2.30 Å
Volume 106.8 Å³ per formula unit, formation energy -2.44 eV per formula unit